## Crystal structure (computed, ±0.03 eV per atom)

### BiO2
Space group P2/c (No. 13), 12 atoms in the conventional cell
Cell: a = 5.381 Å, b = 5.694 Å, c = 5.604 Å, β = 97.67 °
Bi ×2 at 0.0000 0.6747 0.7500
Bi ×2 at 0.5000 0.7971 0.2500
O ×4 at 0.2210 0.4225 0.9805
O ×4 at 0.2602 0.0844 0.3960
Volume 42.5 Å³ per formula unit, formation energy -2.94 eV per formula unit

* * *

## Crystal structures (±5 kJ/mol per atom)

ScCrO3
Space group Pnma (No. 62), 20 atoms in the conventional cell
Cell: a = 5.346 Å, b = 7.364 Å, c = 5.008 Å
Sc ×4 at 0.5736 0.7500 0.9750; neighbours 8 O at 2.07–2.65 Å
Cr ×4 at 0.5000 0.5000 0.5000; neighbours 6 O at 1.95–1.99 Å
O ×4 at 0.9406 0.7500 0.1377; neighbours 2 Cr at 1.99 Å, 2 Sc at 2.07–2.12 Å
O ×8 at 0.8092 0.9300 0.6843; neighbours 2 Cr at 1.95 Å, 3 Sc at 2.10–2.65 Å
Volume 49.3 Å³ per formula unit, formation energy -1522 kJ/mol

---

Cs2S3
Space group Cmc2_1 (No. 36), 20 atoms in the conventional cell
Cell: a = 7.665 Å, b = 10.829 Å, c = 7.945 Å
Cs ×4 at 0.0000 0.1018 0.5337; neighbours 11 S at 3.37–4.39 Å
Cs ×4 at 0.0000 0.5693 0.8102; neighbours 10 S at 3.45–4.38 Å
S ×8 at 0.7177 0.3339 0.6480; neighbours 1 S at 2.09 Å, 6 Cs at 3.44–3.60 Å
S ×4 at 0.0000 0.7920 0.5005; neighbours 2 S at 2.09 Å, 9 Cs at 3.37–4.39 Å
Volume 164.9 Å³ per formula unit, formation energy -495 kJ/mol

---

EuMoO5
Space group P2_1/c (No. 14), 28 atoms in the conventional cell
Cell: a = 5.331 Å, b = 12.548 Å, c = 6.912 Å, β = 117.01 °
Eu ×4 at 0.3446 0.0625 0.7174; neighbours 8 O at 2.29–2.44 Å
Mo ×4 at 0.0885 0.3659 0.6494; neighbours 5 O at 1.73–2.65 Å
O ×4 at 0.5395 0.4437 0.9832; neighbours 1 O at 1.52 Å, 2 Eu at 2.29–2.30 Å, 1 Mo at 2.65 Å
O ×4 at 0.0171 0.9235 0.6592; neighbours 1 Mo at 1.81 Å, 2 Eu at 2.37–2.44 Å
O ×4 at 0.2876 0.4445 0.5419; neighbours 1 Mo at 1.84 Å, 2 Eu at 2.40–2.42 Å
O ×4 at 0.2423 0.2424 0.7460; neighbours 1 Mo at 1.74 Å, 1 Eu at 2.35 Å
O ×4 at 0.2219 0.6623 0.5789; neighbours 1 Mo at 1.73 Å, 1 Eu at 2.44 Å
Volume 103.0 Å³ per formula unit, formation energy -1640 kJ/mol

---

MnTiO3
Space group R3c (No. 161), 30 atoms in the conventional cell
Cell: a = 5.181 Å, c = 13.687 Å
Ti ×6 at 0.0000 0.0000 0.4998; neighbours 6 O at 1.85–2.12 Å
Mn ×6 at 0.6667 0.3333 0.5560; neighbours 6 O at 2.11–2.26 Å
O ×18 at 0.9419 0.6578 0.4370; neighbours 2 Ti at 1.85–2.12 Å, 2 Mn at 2.11–2.26 Å
Volume 53.0 Å³ per formula unit, formation energy -1366 kJ/mol
Same arrangement of atoms: ZnSnO3, NiPbO3, ZnSnS3, ZnPbO3

---

LiNi2S3O12
Space group P2_1/c (No. 14), 72 atoms in the conventional cell
Cell: a = 8.000 Å, b = 8.428 Å, c = 14.107 Å, β = 122.76 °
Li ×4 at 0.9880 0.7977 0.6804; neighbours 5 O at 1.95–2.46 Å
Ni ×4 at 0.3613 0.5377 0.1082; neighbours 6 O at 1.85–2.18 Å
Ni ×4 at 0.1384 0.9705 0.8902; neighbours 6 O at 1.97–2.06 Å
S ×4 at 0.4572 0.2565 0.9948; neighbours 4 O at 1.44–1.51 Å
S ×4 at 0.7419 0.3744 0.3502; neighbours 4 O at 1.44–1.53 Å
S ×4 at 0.0467 0.1145 0.6485; neighbours 4 O at 1.46–1.48 Å
O ×4 at 0.3981 0.8655 0.9434; neighbours 1 S at 1.44 Å, 1 Ni at 1.99 Å
O ×4 at 0.8135 0.8782 0.3896; neighbours 1 S at 1.48 Å, 1 Ni at 1.95 Å
O ×4 at 0.1195 0.5954 0.6866; neighbours 1 S at 1.48 Å, 1 Li at 1.98 Å, 1 Ni at 2.03 Å
O ×4 at 0.5352 0.6831 0.1033; neighbours 1 S at 1.51 Å, 1 Ni at 1.88 Å
O ×4 at 0.4937 0.3837 0.0751; neighbours 1 S at 1.47 Å, 1 Ni at 1.89 Å
O ×4 at 0.7176 0.1947 0.3322; neighbours 1 S at 1.53 Å, 1 Ni at 1.85 Å, 1 Li at 2.46 Å
O ×4 at 0.8389 0.4052 0.4694; neighbours 1 S at 1.44 Å, 1 Ni at 1.97 Å
O ×4 at 0.1206 0.0009 0.7418; neighbours 1 S at 1.47 Å, 1 Li at 1.95 Å, 1 Ni at 2.04 Å
O ×4 at 0.2538 0.1952 0.9421; neighbours 1 S at 1.47 Å, 1 Li at 1.96 Å, 1 Ni at 2.06 Å
O ×4 at 0.0337 0.2727 0.6878; neighbours 1 S at 1.47 Å, 1 Li at 1.97 Å, 1 Ni at 2.06 Å
O ×4 at 0.8497 0.0595 0.5585; neighbours 1 S at 1.46 Å, 1 Ni at 2.03 Å
O ×4 at 0.5586 0.4608 0.2824; neighbours 1 S at 1.44 Å, 1 Ni at 2.18 Å
Volume 199.9 Å³ per formula unit, formation energy -2638 kJ/mol

---

CrNiP
Space group Pnma (No. 62), 12 atoms in the conventional cell
Cell: a = 5.853 Å, b = 3.512 Å, c = 6.794 Å
Cr ×4 at 0.5304 0.7500 0.3298; neighbours 5 P at 2.42–2.55 Å, 6 Ni at 2.71–2.78 Å, 4 Cr at 2.93–3.12 Å
Ni ×4 at 0.6394 0.7500 0.9374; neighbours 4 P at 2.22–2.27 Å, 2 Ni at 2.54 Å, 6 Cr at 2.71–2.78 Å
P ×4 at 0.7581 0.7500 0.6274; neighbours 4 Ni at 2.22–2.27 Å, 5 Cr at 2.42–2.55 Å
Volume 34.9 Å³ per formula unit, formation energy -160 kJ/mol

---

C2H9AsN4O4S
Space group P-1 (No. 2), 42 atoms in the conventional cell
Cell: a = 4.735 Å, b = 8.325 Å, c = 11.205 Å, α = 90.20 °, β = 91.69 °, γ = 91.60 °
As ×2 at 0.7364 0.6546 0.6033; neighbours 4 O at 1.65–1.73 Å
H ×2 at 0.6876 0.5931 0.4100; neighbours 1 O at 1.00 Å
H ×2 at 0.3008 0.7660 0.6312; neighbours 1 O at 1.01 Å
H ×2 at 0.8405 0.3782 0.7457; neighbours 1 N at 1.03 Å
H ×2 at 0.0949 0.5816 0.8087; neighbours 1 N at 1.02 Å
H ×2 at 0.3225 0.5677 0.9326; neighbours 1 N at 1.01 Å
H ×2 at 0.6422 0.0138 0.6389; neighbours 1 N at 1.01 Å
H ×2 at 0.6745 0.2199 0.6135; neighbours 1 N at 1.01 Å
H ×2 at 0.1253 0.0360 0.8861; neighbours 1 N at 1.02 Å
H ×2 at 0.9713 0.9045 0.7753; neighbours 1 N at 1.02 Å
C ×2 at 0.1534 0.3548 0.8764; neighbours 2 N at 1.32–1.38 Å, 1 S at 1.69 Å
C ×2 at 0.8941 0.1412 0.7582; neighbours 3 N at 1.31–1.36 Å
S ×2 at 0.3375 0.2422 0.9746; neighbours 1 C at 1.69 Å
N ×2 at 0.9585 0.2956 0.7921; neighbours 1 H at 1.03 Å, 2 C at 1.36–1.38 Å
N ×2 at 0.1800 0.5131 0.8753; neighbours 2 H at 1.01 Å, 1 C at 1.32 Å
N ×2 at 0.7154 0.1242 0.6654; neighbours 2 H at 1.01 Å, 1 C at 1.33 Å
N ×2 at 0.9954 0.0158 0.8136; neighbours 2 H at 1.02 Å, 1 C at 1.31 Å
O ×2 at 0.5968 0.4831 0.6508; neighbours 1 As at 1.65 Å
O ×2 at 0.0082 0.7231 0.6865; neighbours 1 As at 1.65 Å
O ×2 at 0.8431 0.6479 0.4586; neighbours 1 H at 1.00 Å, 1 As at 1.71 Å
O ×2 at 0.4873 0.8024 0.5980; neighbours 1 H at 1.01 Å, 1 As at 1.73 Å
Volume 220.7 Å³ per formula unit, formation energy -1174 kJ/mol

---

LiH6BrO7
Space group P6_3mc (No. 186), 30 atoms in the conventional cell
Cell: a = 7.742 Å, c = 5.394 Å
Li ×2 at 0.0000 0.0000 0.2052; neighbours 6 O at 2.10 Å
H ×12 at 0.6721 0.9352 0.4514; neighbours 1 O at 0.97 Å
Br ×2 at 0.6667 0.3333 0.4983; neighbours 4 O at 1.61 Å
O ×6 at 0.7599 0.8800 0.4548; neighbours 2 H at 0.97 Å, 2 Li at 2.10 Å
O ×6 at 0.1069 0.5535 0.8954; neighbours 1 Br at 1.62 Å
O ×2 at 0.3333 0.6667 0.2963; neighbours 1 Br at 1.61 Å
Volume 140.0 Å³ per formula unit, formation energy -1249 kJ/mol
Same arrangement of atoms: LiTcH6O7, LiH6ClO7, LiMnH6O7